# Crystal structures (calculated, machine-learned potential, ±5 kJ/mol per atom)

RbAg3CdC6N6
Space group P312 (No. 149), 17 atoms in the conventional cell
Cell: a = 7.014 Å, c = 8.346 Å
Rb ×1 at 0.6667 0.3333 0.0000
Cd ×1 at 0.3333 0.6667 0.0000
Ag ×3 at 0.8419 0.6838 0.5000
C ×6 at 0.9905 0.6771 0.7101
N ×6 at 0.0735 0.4051 0.1716
Volume 355.6 Å³ per formula unit, formation energy 366 kJ/mol

Na19Zr11S30
Space group P-1 (No. 2), 120 atoms in the conventional cell
Cell: a = 6.540 Å, b = 8.744 Å, c = 43.083 Å, α = 86.34 °, β = 87.03 °, γ = 82.94 °
Na: neighbours 6 S at 2.71–2.94 Å
Zr: neighbours 6 S at 2.55–2.64 Å
S: neighbours 2 to 3 Zr at 2.55–2.64 Å, 3 to 4 Na at 2.71–2.94 Å
Volume 1218.9 Å³ per formula unit, formation energy -9810 kJ/mol

FeTeO5
Space group P2_1/c (No. 14), 56 atoms in the conventional cell
Cell: a = 9.995 Å, b = 9.579 Å, c = 7.805 Å, β = 100.97 °
Fe ×4 at 0.9603 0.5167 0.6870
Fe ×4 at 0.6114 0.6063 0.6035
Te ×4 at 0.7882 0.8369 0.5133
Te ×4 at 0.1566 0.7168 0.0204
O ×4 at 0.5691 0.5027 0.3756
O ×4 at 0.3926 0.8636 0.0517
O ×4 at 0.6937 0.9453 0.3341
O ×4 at 0.8113 0.6420 0.5494
O ×4 at 0.9462 0.6480 0.8984
O ×4 at 0.6230 0.8011 0.5900
O ×4 at 0.3337 0.7883 0.1776
O ×4 at 0.0757 0.6071 0.5340
O ×4 at 0.1413 0.4564 0.8117
O ×4 at 0.1208 0.8510 0.7315
Volume 91.7 Å³ per formula unit, formation energy -614 kJ/mol

---

# Crystal structure (±1.2 kcal/mol per atom)

MgB2H8
Space group Pmc2_1 (No. 26), 22 atoms in the conventional cell
Cell: a = 4.265 Å, b = 5.428 Å, c = 8.352 Å
Mg ×2 at 0.0000 0.7138 0.5050
B ×2 at 0.0000 0.5206 0.2490
B ×2 at 0.5000 0.0656 0.9740
H ×4 at 0.2772 0.9887 0.5594
H ×2 at 0.5000 0.0469 0.3509
H ×2 at 0.0000 0.4060 0.3754
H ×2 at 0.0000 0.7437 0.2630
H ×4 at 0.7595 0.5337 0.6794
H ×2 at 0.5000 0.7114 0.4460
Volume 96.7 Å³ per formula unit, formation energy −58 kcal/mol